Zr2TcFe polymorphs (computed, ±3 kJ/mol)

a) P4/mmm, 66.9 Å³ per formula unit, relative energy 1.3 kJ/mol; a = 4.554 Å, c = 3.227 Å
   Zr (0.500, 0.000, 0.500): 4 Fe at 2.79 Å, 4 Tc at 2.79 Å, 6 Zr at 3.22 Å
   Fe (0.500, 0.500, 0.000): 8 Zr at 2.79 Å, 4 Tc at 3.22 Å, 2 Fe at 3.23 Å
   Tc (0.000, 0.000, 0.000): 8 Zr at 2.79 Å, 4 Fe at 3.22 Å, 2 Tc at 3.23 Å
b) Fm-3m, 66.9 Å³ per formula unit, relative energy 0.0 kJ/mol; a = 6.443 Å
   Zr (0.750, 0.750, 0.750): 4 Tc at 2.79 Å, 4 Fe at 2.79 Å, 6 Zr at 3.22 Å
   Fe (0.000, 0.000, 0.000): 8 Zr at 2.79 Å, 6 Tc at 3.22 Å
   Tc (0.500, 0.000, 0.000): 8 Zr at 2.79 Å, 6 Fe at 3.22 Å


Ternary tellurides from K2Te and tellurides of the lanthanides (±3 kcal/mol)

- La: reaction La2Te3 + K2Te ⟶ 2 KLaTe2, energy per formula unit of product -10 kcal/mol
- Pr: reaction Pr2Te3 + K2Te ⟶ 2 KPrTe2, energy per formula unit of product -11 kcal/mol
- Nd: reaction Nd2Te3 + K2Te ⟶ 2 KNdTe2, energy per formula unit of product -11 kcal/mol
- Sm: reaction Sm2Te3 + K2Te ⟶ 2 KSmTe2, energy per formula unit of product -12 kcal/mol
- Gd: reaction Gd2Te3 + K2Te ⟶ 2 KGdTe2, energy per formula unit of product -13 kcal/mol
- Er: reaction Er2Te3 + K2Te ⟶ 2 KErTe2, energy per formula unit of product -15 kcal/mol